# Lowest-energy products of mixtures of solids, 0 K (calculated)

3 PdSe + 2 Lu → 3 Pd + Lu2Se3   -191 ± 7 kcal/mol
2 CuO + Hf → 2 Cu + HfO2   -194 ± 2 kcal/mol
Gd2S3 + Tm2S3: no products of lower energy found
SiS2 + Hg: no products of lower energy found
Al2Se3 + PuSe2: no products of lower energy found
GdCl3 + Zn: no products of lower energy found
MoF6 + NaF: no products of lower energy found
BaSe + Nd: no products of lower energy found
6 P2O5 + 4 CrO3 → 3 O2 + 4 CrP3O9   -196 ± 18 kcal/mol
SrSe + In2Se3 → SrIn2Se4   -8 ± 5 kcal/mol